Crystal structures (computed, machine-learned potential, ±0.03 eV/atom)

MgW2P2O9
Space group Pna2_1 (No. 33), 56 atoms in the conventional cell
Cell: a = 14.195 Å, b = 6.754 Å, c = 6.502 Å
Mg ×4 at 0.2158 0.3685 0.2495; neighbours 5 O at 2.07–2.25 Å
P ×4 at 0.0800 0.8630 0.7750; neighbours 4 O at 1.50–1.56 Å
P ×4 at 0.3098 0.8704 0.2404; neighbours 4 O at 1.53–1.56 Å
W ×4 at 0.1051 0.8102 0.3006; neighbours 6 O at 1.98–2.68 Å, 1 W at 2.39 Å
W ×4 at 0.9852 0.4502 0.9519; neighbours 6 O at 2.03–2.25 Å, 1 W at 2.39 Å
O ×4 at 0.6423 0.1346 0.5248; neighbours 1 P at 1.56 Å, 1 Mg at 2.07 Å, 1 W at 2.25 Å
O ×4 at 0.8847 0.6795 0.4018; neighbours 1 P at 1.53 Å, 1 W at 2.07 Å
O ×4 at 0.5532 0.8579 0.7426; neighbours 1 P at 1.55 Å, 2 W at 2.06–2.11 Å
O ×4 at 0.0925 0.5323 0.1907; neighbours 3 W at 2.02–2.24 Å, 1 Mg at 2.11 Å
O ×4 at 0.2393 0.6967 0.2722; neighbours 1 P at 1.56 Å, 1 W at 2.06 Å, 1 Mg at 2.25 Å
O ×4 at 0.6317 0.6200 0.9754; neighbours 1 P at 1.50 Å, 1 W at 2.20 Å
O ×4 at 0.8507 0.0959 0.0948; neighbours 1 P at 1.56 Å, 1 W at 2.11 Å, 1 Mg at 2.18 Å
O ×4 at 0.0109 0.0230 0.2604; neighbours 1 P at 1.51 Å, 1 W at 1.98 Å
O ×4 at 0.2480 0.5589 0.7701; neighbours 1 P at 1.53 Å, 1 Mg at 2.16 Å, 1 W at 2.68 Å
Volume 155.8 Å³ per formula unit, formation energy -2.163 eV/atom

---

MgWP4O12
Space group C2/c (No. 15), 72 atoms in the conventional cell
Cell: a = 13.005 Å, b = 8.215 Å, c = 10.147 Å, β = 121.87 °
Mg ×4 at 0.0000 0.9522 0.2500; neighbours 6 O at 1.97–2.36 Å
P ×8 at 0.6919 0.0023 0.1816; neighbours 4 O at 1.47–1.59 Å
P ×8 at 0.0090 0.7413 0.9762; neighbours 4 O at 1.46–1.61 Å
W ×4 at 0.2500 0.7500 0.5000; neighbours 6 O at 2.10–2.70 Å
O ×8 at 0.6019 0.8602 0.1611; neighbours 2 P at 1.59–1.61 Å
O ×8 at 0.1164 0.6120 0.0323; neighbours 2 P at 1.58–1.60 Å
O ×8 at 0.2296 0.5874 0.3276; neighbours 1 P at 1.47 Å, 1 W at 2.10 Å
O ×8 at 0.7941 0.9344 0.1690; neighbours 1 P at 1.51 Å, 1 W at 2.13 Å, 1 Mg at 2.36 Å
O ×8 at 0.9884 0.7698 0.1050; neighbours 1 P at 1.49 Å, 1 Mg at 2.05 Å, 1 W at 2.70 Å
O ×8 at 0.0342 0.8781 0.9049; neighbours 1 P at 1.46 Å, 1 Mg at 1.97 Å
Volume 230.2 Å³ per formula unit, formation energy -2.239 eV/atom


Crystal structures (±0.03 eV per atom)

### Mg2PbO4
Space group Pbam (No. 55), 14 atoms in the conventional cell
Cell: a = 5.189 Å, b = 10.065 Å, c = 3.143 Å
Mg ×4 at 0.5216 0.7854 0.0000; neighbours 6 O at 2.00–2.30 Å
Pb ×2 at 0.5000 0.5000 0.5000; neighbours 6 O at 2.14 Å
O ×4 at 0.7253 0.3218 0.5000; neighbours 4 Mg at 2.08–2.30 Å, 1 Pb at 2.14 Å
O ×4 at 0.7135 0.5955 0.0000; neighbours 2 Mg at 2.00–2.16 Å, 2 Pb at 2.15 Å
Volume 82.1 Å³ per formula unit, formation energy −14.88 eV per formula unit

### MgPbSb2O6
Space group P1 (No. 1), 10 atoms in the conventional cell
Cell: a = 5.181 Å, b = 5.465 Å, c = 5.856 Å, α = 104.20 °, β = 93.91 °, γ = 106.85 °
Mg ×1 at 0.4904 0.9716 0.4120; neighbours 5 O at 1.99–2.09 Å
Sb ×1 at 0.7232 0.5116 0.3090; neighbours 6 O at 1.91–2.08 Å
Sb ×1 at 0.2306 0.4858 0.6267; neighbours 4 O at 2.01–2.16 Å
Pb ×1 at 0.9351 0.9806 0.9619; neighbours 4 O at 2.16–2.77 Å
O ×1 at 0.8306 0.2819 0.4858; neighbours 2 Sb at 1.98–2.05 Å, 1 Mg at 1.99 Å
O ×1 at 0.3447 0.2694 0.3447; neighbours 2 Sb at 2.01–2.08 Å, 1 Mg at 2.09 Å, 1 Pb at 2.77 Å
O ×1 at 0.7334 0.2805 0.0080; neighbours 1 Sb at 1.91 Å, 1 Pb at 2.16 Å
O ×1 at 0.6230 0.7439 0.5976; neighbours 2 Sb at 2.05–2.16 Å, 1 Mg at 2.06 Å, 1 Pb at 2.41 Å
O ×1 at 0.6292 0.7551 0.1527; neighbours 1 Sb at 1.94 Å, 1 Mg at 2.00 Å, 1 Pb at 2.25 Å
O ×1 at 0.1223 0.7197 0.4392; neighbours 2 Sb at 2.04 Å, 1 Mg at 2.05 Å
Volume 152.1 Å³ per formula unit, formation energy −17.55 eV per formula unit